Crystal structures (calculated, from a machine-learned potential, ±0.05 eV per atom)

### SbTeClO3
Space group Pnma (No. 62), 24 atoms in the conventional cell
Cell: a = 11.132 Å, b = 5.390 Å, c = 7.167 Å
Sb ×4; neighbours 3 O at 2.00–2.02 Å
Te ×4; neighbours 3 O at 1.88 Å
Cl ×4
O ×8; neighbours 1 Te at 1.89 Å, 1 Sb at 2.00 Å
O ×4; neighbours 1 Te at 1.88 Å, 1 Sb at 2.02 Å
Volume 107.5 Å³ per formula unit, formation energy -7.51 eV per formula unit

### Li3UO4
Space group I4/mmm (No. 139), 16 atoms in the conventional cell
Cell: a = 4.455 Å, c = 8.336 Å
Li ×4; neighbours 6 O at 2.08–2.23 Å
Li ×2; neighbours 6 O at 2.17–2.23 Å
U ×2; neighbours 6 O at 2.00–2.23 Å
O ×4; neighbours 1 U at 2.00 Å, 5 Li at 2.17–2.23 Å
O ×4; neighbours 4 Li at 2.08–2.23 Å, 2 U at 2.23 Å
Volume 82.7 Å³ per formula unit, formation energy -22.77 eV per formula unit

### MnP4
Space group P-1 (No. 2), 30 atoms in the conventional cell
Cell: a = 5.092 Å, b = 5.829 Å, c = 16.260 Å, α = 89.25 °, β = 85.02 °, γ = 64.35 °
Mn ×2; neighbours 6 P at 2.22–2.34 Å, 2 Mn at 2.89–3.73 Å
Mn ×2; neighbours 6 P at 2.22–2.36 Å, 2 Mn at 2.92–3.70 Å
Mn ×2; neighbours 6 P at 2.21–2.33 Å, 2 Mn at 2.89–3.70 Å
P ×2; neighbours 3 P at 2.19–2.23 Å, 1 Mn at 2.21 Å
P ×2; neighbours 3 P at 2.19–2.24 Å, 1 Mn at 2.27 Å
P ×2; neighbours 3 P at 2.17–2.25 Å, 1 Mn at 2.24 Å
P ×2; neighbours 2 P at 2.23 Å, 2 Mn at 2.32–2.34 Å
P ×2; neighbours 2 P at 2.23 Å, 2 Mn at 2.33 Å
P ×2; neighbours 2 P at 2.17–2.23 Å, 2 Mn at 2.22 Å
P ×2; neighbours 3 P at 2.18–2.24 Å, 1 Mn at 2.23 Å
P ×2; neighbours 2 P at 2.21 Å, 2 Mn at 2.30–2.36 Å
P ×2; neighbours 2 P at 2.21–2.24 Å, 2 Mn at 2.24–2.27 Å
P ×2; neighbours 2 P at 2.18–2.23 Å, 2 Mn at 2.22 Å
P ×2; neighbours 1 Mn at 2.22 Å, 3 P at 2.23–2.25 Å
P ×2; neighbours 3 P at 2.22–2.25 Å, 1 Mn at 2.24 Å
Volume 72.2 Å³ per formula unit, formation energy -1.97 eV per formula unit

### Pb4B10O21
Space group P2_1/c (No. 14), 70 atoms in the conventional cell
Cell: a = 6.523 Å, b = 11.233 Å, c = 12.993 Å, β = 119.55 °
B ×4; neighbours 3 O at 1.35–1.38 Å
B ×4; neighbours 3 O at 1.35–1.37 Å
B ×4; neighbours 4 O at 1.46–1.48 Å
B ×4; neighbours 4 O at 1.44–1.49 Å
B ×4; neighbours 4 O at 1.45–1.52 Å
Pb ×4; neighbours 8 O at 2.36–2.90 Å
Pb ×4; neighbours 7 O at 2.29–2.85 Å
O ×4; neighbours 2 B at 1.45 Å, 1 Pb at 2.39 Å
O ×4; neighbours 2 B at 1.48 Å, 2 Pb at 2.52–2.65 Å
O ×4; neighbours 2 B at 1.35–1.45 Å, 1 Pb at 2.84 Å
O ×4; neighbours 2 B at 1.44 Å, 2 Pb at 2.68–2.90 Å
O ×4; neighbours 2 B at 1.36–1.47 Å, 1 Pb at 2.85 Å
O ×4; neighbours 2 B at 1.37–1.52 Å, 1 Pb at 2.42 Å
O ×4; neighbours 2 B at 1.38–1.47 Å, 2 Pb at 2.75–2.85 Å
O ×4; neighbours 2 B at 1.36–1.49 Å, 1 Pb at 2.56 Å
O ×4; neighbours 3 Pb at 2.29–2.36 Å
O ×4; neighbours 2 B at 1.35–1.47 Å, 1 Pb at 2.72 Å
O ×2
Volume 414.1 Å³ per formula unit, formation energy -73.71 eV per formula unit

* * *

Crystal structure (±1.2 kcal/mol per atom)

B3C10N3
Space group Pmma (No. 51), 32 atoms in the conventional cell
Cell: a = 6.622 Å, b = 4.991 Å, c = 8.628 Å
B ×2 at 0.2500 0.5000 0.6549; neighbours 1 N at 1.50 Å, 2 C at 1.52 Å
B ×2 at 0.7500 0.5000 0.0050; neighbours 3 C at 1.45–1.49 Å
B ×2 at 0.2500 0.0000 0.4919; neighbours 3 C at 1.48–1.50 Å
C ×4 at 0.7500 0.2545 0.5964; neighbours 2 N at 1.37–1.39 Å, 1 B at 1.48 Å
C ×2 at 0.2500 0.0000 0.9955; neighbours 3 C at 1.41–1.45 Å
C ×4 at 0.7500 0.2408 0.0897; neighbours 2 C at 1.41 Å, 1 B at 1.49 Å
C ×4 at 0.7500 0.2407 0.2535; neighbours 2 C at 1.39–1.41 Å, 1 B at 1.52 Å
C ×2 at 0.2500 0.0000 0.6658; neighbours 2 C at 1.39 Å, 1 B at 1.50 Å
C ×2 at 0.2500 0.0000 0.1630; neighbours 2 N at 1.44 Å, 1 C at 1.45 Å
C ×2 at 0.7500 0.5000 0.8370; neighbours 2 N at 1.43 Å, 1 B at 1.45 Å
N ×4 at 0.7500 0.2507 0.7548; neighbours 3 C at 1.37–1.44 Å
N ×2 at 0.7500 0.5000 0.5194; neighbours 2 C at 1.39 Å, 1 B at 1.50 Å
Volume 142.6 Å³ per formula unit, formation energy 52 kcal/mol